# Lowest-energy products of mixtures of solids, 0 K (calculated, machine-learned potential)

PrI3 + 3 Rb ⟶ Pr + 3 RbI
Formation energies (kcal/mol): PrI3 −142.2; Rb 0.0; Pr 0.0; RbI −79.7.
ΔE = 1×(0.0) + 3×(−79.7) − 1×(−142.2) − 3×(0.0) ≈ −97 ± 3 kcal/mol

XeF6 + MnF4: no products of lower energy found

GdBr3 + Ga: no products of lower energy found

GdBr3 + Cr: no products of lower energy found


3 PtCl2 + 2 Al ⟶ 3 Pt + 2 AlCl3
Formation energies (kcal/mol): PtCl2 -31.7; Al 0.0; Pt 0.0; AlCl3 -169.9.
ΔE = 3×(0.0) + 2×(-169.9) − 3×(-31.7) − 2×(0.0) ≈ -245 ± 5 kcal/mol

CuBr2 + BeBr2: no products of lower energy found


Nd2Te3 + PdTe2 → 2 NdTe2 + PdTe
Formation energies (eV): Nd2Te3 -8.62; PdTe2 -1.10; NdTe2 -4.48; PdTe -0.78.
ΔE = 2×(-4.48) + 1×(-0.78) − 1×(-8.62) − 1×(-1.10) = -0.02 ± 0.2 eV

Fe2O3 + WO3: no products of lower energy found

4 KF + 12 ThF4 → 3 KTh2F9 + KTh6F25
Formation energies (eV): KF -5.888; ThF4 -21.915; KTh2F9 -50.773; KTh6F25 -138.465.
ΔE = 3×(-50.773) + 1×(-138.465) − 4×(-5.888) − 12×(-21.915) ≈ -4.25 ± 0.3 eV

DyF3 + Pt: no products of lower energy found


BaBr2 + HBr: no products of lower energy found
Eu2O3 + La2O3: no products of lower energy found
DyCl3 + AsCl3: no products of lower energy found
SbF3 + PF5: no products of lower energy found


5 Au2O3 + 6 Np ⟶ 10 Au + 3 Np2O5   -66.04 ± 0.6 eV
In2Te3 + CdTe ⟶ CdIn2Te4   -0.23 ± 0.2 eV
IrCl3 + TaCl5: no products of lower energy found
PtI4 + AsI3: no products of lower energy found
SbCl5 + 5 K ⟶ Sb + 5 KCl   -17.78 ± 0.2 eV
PdF2 + HF: no products of lower energy found
BaBr2 + LuBr3: no products of lower energy found
2 CeTe2 + Mn ⟶ Ce2Te3 + MnTe   -0.71 ± 0.3 eV


PmBr3 + Ir: no products of lower energy found
Gd2S3 + WS2: no products of lower energy found
Pr2Te3 + SrTe: no products of lower energy found
3 PtO2 + 4 In ⟶ 3 Pt + 2 In2O3   −325 ± 6 kcal/mol